Relaxed crystal structures (computed, from a machine-learned potential, ±0.03 eV per atom)

LiVCSO7
Space group P2_1 (No. 4), 22 atoms in the conventional cell
Cell: a = 5.090 Å, b = 6.285 Å, c = 9.481 Å, β = 94.47 °
Li ×2 at 0.7681 0.5958 0.9029; neighbours 3 O at 1.86–1.92 Å
V ×2 at 0.2873 0.7241 0.6543; neighbours 6 O at 1.94–2.05 Å, 1 C at 2.40 Å
C ×2 at 0.2239 0.7651 0.9006; neighbours 3 O at 1.23–1.33 Å, 1 V at 2.40 Å
S ×2 at 0.2327 0.2247 0.5720; neighbours 4 O at 1.46 Å
O ×2 at 0.8282 0.3225 0.9805; neighbours 1 C at 1.23 Å, 1 Li at 1.88 Å
O ×2 at 0.4567 0.7433 0.8554; neighbours 1 C at 1.30 Å, 1 Li at 1.86 Å, 1 V at 2.03 Å
O ×2 at 0.0369 0.7224 0.7985; neighbours 1 C at 1.33 Å, 1 Li at 1.92 Å, 1 V at 1.94 Å
O ×2 at 0.3003 0.0385 0.6604; neighbours 1 S at 1.46 Å, 1 V at 1.98 Å
O ×2 at 0.3069 0.4100 0.6608; neighbours 1 S at 1.47 Å, 1 V at 1.98 Å
O ×2 at 0.6228 0.7241 0.5554; neighbours 1 S at 1.46 Å, 1 V at 2.01 Å
O ×2 at 0.9491 0.2281 0.5309; neighbours 1 S at 1.47 Å, 1 V at 2.05 Å
Volume 151.2 Å³ per formula unit, formation energy -20.79 eV per formula unit

---

TiBr3
Space group P-1 (No. 2), 8 atoms in the conventional cell
Cell: a = 6.401 Å, b = 6.488 Å, c = 7.165 Å, α = 63.65 °, β = 64.03 °, γ = 60.48 °
Ti ×2 at 0.3389 0.8228 0.9992; neighbours 6 Br at 2.53–2.63 Å
Br ×2 at 0.2671 0.4193 0.2442; neighbours 2 Ti at 2.56 Å
Br ×2 at 0.5674 0.7702 0.2394; neighbours 2 Ti at 2.53–2.63 Å
Br ×2 at 0.0811 0.9293 0.7611; neighbours 2 Ti at 2.53–2.63 Å
Volume 111.3 Å³ per formula unit, formation energy -5.60 eV per formula unit

---

CsCoO2
Space group C2/c (No. 15), 32 atoms in the conventional cell
Cell: a = 6.014 Å, b = 12.187 Å, c = 8.194 Å, β = 90.92 °
Cs ×8 at 0.2527 0.4149 0.0700; neighbours 10 O at 3.01–3.81 Å
Co ×8 at 0.7505 0.2021 0.1425; neighbours 4 O at 1.81–1.90 Å
O ×8 at 0.2444 0.3507 0.4249; neighbours 2 Co at 1.89 Å, 4 Cs at 3.01–3.12 Å
O ×4 at 0.0000 0.1560 0.2500; neighbours 2 Co at 1.82 Å, 6 Cs at 3.16–3.81 Å
O ×4 at 0.5000 0.1651 0.2500; neighbours 2 Co at 1.81 Å, 6 Cs at 3.16–3.72 Å
Volume 75.1 Å³ per formula unit, formation energy -5.73 eV per formula unit